# Crystal structures (calculated, from a machine-learned potential, ±0.05 eV/atom)

SrC6Br2O8
Space group Cm (No. 8), 68 atoms in the conventional cell
Cell: a = 15.205 Å, b = 16.093 Å, c = 4.338 Å, β = 106.05 °
Sr ×2 at 0.3401 0.5000 0.6648
Sr ×2 at 0.6644 0.5000 0.2213
C ×4 at 0.8081 0.7122 0.7700
C ×4 at 0.1944 0.2907 0.1165
C ×4 at 0.8177 0.7991 0.8359
C ×4 at 0.1850 0.2036 0.0529
C ×4 at 0.7417 0.6631 0.8522
C ×4 at 0.2613 0.3394 0.0355
Br ×4 at 0.8907 0.6637 0.5772
Br ×4 at 0.1124 0.3422 0.3068
O ×4 at 0.7253 0.5881 0.7822
O ×4 at 0.2782 0.4143 0.1067
O ×4 at 0.0027 0.8201 0.4459
O ×2 at 0.1184 0.5000 0.8013
O ×2 at 0.9185 0.5000 0.0210
O ×4 at 0.8682 0.8449 0.7342
O ×4 at 0.1356 0.1572 0.1570
O ×2 at 0.4938 0.5000 0.0874
O ×2 at 0.5114 0.5000 0.8000
O ×2 at 0.8714 0.5000 0.2032
O ×2 at 0.0392 0.5000 0.6477
Volume 255.0 Å³ per formula unit, formation energy -0.466 eV/atom

Na5ScH4C4O14
Space group P-42_1c (No. 114), 56 atoms in the conventional cell
Cell: a = 7.420 Å, c = 11.445 Å
Na ×8 at 0.6797 0.8173 0.2089
Na ×2 at 0.0000 0.0000 0.0000
Sc ×2 at 0.5000 0.5000 0.0000
H ×8 at 0.9151 0.5605 0.1158
C ×8 at 0.8222 0.7197 0.4215
O ×8 at 0.6615 0.2548 0.9672
O ×8 at 0.3315 0.4069 0.8537
O ×8 at 0.0908 0.2314 0.8824
O ×4 at 0.0000 0.5000 0.6678
Volume 315.1 Å³ per formula unit, formation energy -1.934 eV/atom
Same arrangement of atoms: Na5LuH4C4O14

KMnH5S2O10
Space group P1 (No. 1), 19 atoms in the conventional cell
Cell: a = 6.392 Å, b = 6.620 Å, c = 7.201 Å, α = 72.01 °, β = 64.00 °, γ = 61.36 °
K ×1 at 0.4724 0.8294 0.1098
Mn ×1 at 0.8377 0.1524 0.7505
H ×1 at 0.8818 0.3502 0.2722
H ×1 at 0.6044 0.7268 0.6591
H ×1 at 0.4833 0.0812 0.7163
H ×1 at 0.4093 0.3461 0.6447
H ×1 at 0.0910 0.6627 0.5273
S ×1 at 0.1697 0.7951 0.7831
S ×1 at 0.7368 0.1415 0.2351
O ×1 at 0.4940 0.2188 0.7340
O ×1 at 0.9764 0.9362 0.2226
O ×1 at 0.9966 0.2611 0.4819
O ×1 at 0.9125 0.8308 0.7609
O ×1 at 0.8890 0.4244 0.6264
O ×1 at 0.2767 0.5813 0.4831
O ×1 at 0.6641 0.1754 0.0483
O ×1 at 0.3518 0.7249 0.5357
O ×1 at 0.4511 0.8484 0.7346
O ×1 at 0.8194 0.3612 0.1644
Volume 238.5 Å³ per formula unit, formation energy -1.005 eV/atom

Li8Mn3CrP6O24
Space group P1 (No. 1), 42 atoms in the conventional cell
Cell: a = 8.240 Å, b = 8.286 Å, c = 9.136 Å, α = 116.22 °, β = 90.75 °, γ = 119.62 °
Li ×1 at 0.6766 0.6105 0.8751
Li ×1 at 0.2694 0.9589 0.9009
Li ×1 at 0.9237 0.1842 0.8384
Li ×1 at 0.2700 0.8014 0.5918
Li ×1 at 0.7372 0.2020 0.4123
Li ×1 at 0.0768 0.8102 0.1472
Li ×1 at 0.7293 0.0384 0.0949
Li ×1 at 0.3304 0.3987 0.1355
Mn ×1 at 0.6604 0.3234 0.9747
Mn ×1 at 0.1471 0.2873 0.4377
Mn ×1 at 0.8492 0.7080 0.5604
Cr ×1 at 0.3400 0.6773 0.0275
P ×1 at 0.5336 0.7987 0.7511
P ×1 at 0.2689 0.2146 0.7577
P ×1 at 0.9511 0.5055 0.7644
P ×1 at 0.0463 0.4951 0.2376
P ×1 at 0.7374 0.7975 0.2479
P ×1 at 0.4613 0.1888 0.2422
O ×1 at 0.5252 0.7330 0.8902
O ×1 at 0.4912 0.3260 0.8331
O ×1 at 0.4906 0.9758 0.8148
O ×1 at 0.2066 0.3516 0.8967
O ×1 at 0.1566 0.6907 0.8994
O ×1 at 0.1598 0.9891 0.7372
O ×1 at 0.3800 0.6168 0.5815
O ×1 at 0.2305 0.2064 0.5943
O ×1 at 0.8357 0.3541 0.8328
O ×1 at 0.8555 0.6171 0.7520
O ×1 at 0.9682 0.3742 0.5945
O ×1 at 0.7434 0.8888 0.7446
O ×1 at 0.2558 0.1096 0.2564
O ×1 at 0.0359 0.6260 0.4116
O ×1 at 0.1340 0.3726 0.2403
O ×1 at 0.1615 0.6452 0.1695
O ×1 at 0.7838 0.8050 0.4101
O ×1 at 0.6253 0.3663 0.4061
O ×1 at 0.8363 0.0258 0.2732
O ×1 at 0.8353 0.3139 0.1061
O ×1 at 0.8042 0.6735 0.1071
O ×1 at 0.4915 0.0002 0.1701
O ×1 at 0.5138 0.6794 0.1757
O ×1 at 0.4705 0.2583 0.1055
Volume 464.6 Å³ per formula unit, formation energy -2.555 eV/atom